Crystal structure (calculated, machine-learned potential, ±0.03 eV per atom)

### NaYIrO4
Space group P1 (No. 1), 21 atoms in the conventional cell
Cell: a = 3.206 Å, b = 9.269 Å, c = 9.269 Å, α = 61.22 °, β = 89.98 °, γ = 89.86 °
Na ×1 at 0.0029 0.9800 0.0202
Na ×1 at 0.4990 0.6990 0.0013
Na ×1 at 0.5018 0.9988 0.3010
Y ×1 at 0.4998 0.6841 0.6609
Y ×1 at 0.5009 0.3391 0.3158
Y ×1 at 0.4989 0.2987 0.7013
Ir ×1 at 0.9970 0.6676 0.3324
Ir ×1 at 0.0054 0.3275 0.9972
Ir ×1 at 0.9939 0.0027 0.6725
O ×1 at 0.0018 0.5357 0.2163
O ×1 at 0.0034 0.2141 0.2409
O ×1 at 0.9983 0.2560 0.5486
O ×1 at 0.0019 0.7837 0.4643
O ×1 at 0.9971 0.7591 0.7859
O ×1 at 0.9991 0.4515 0.7439
O ×1 at 0.4942 0.5361 0.4638
O ×1 at 0.4986 0.4572 0.9984
O ×1 at 0.5011 0.0016 0.5428
O ×1 at 0.5054 0.8005 0.1995
O ×1 at 0.5135 0.1926 0.9857
O ×1 at 0.4860 0.0142 0.8074
Volume 80.5 Å³ per formula unit, formation energy -15.18 eV per formula unit

Crystal structures (±0.05 eV per atom)

Mg14SiBi
Space group Amm2 (No. 38), 32 atoms in the conventional cell
Cell: a = 10.209 Å, b = 6.470 Å, c = 10.890 Å
Mg ×2 at 0.0000 0.5000 0.6638; neighbours 12 Mg at 3.16–3.24 Å
Mg ×2 at 0.0000 0.0000 0.6627; neighbours 12 Mg at 3.13–3.24 Å
Mg ×4 at 0.5000 0.2478 0.9139; neighbours 1 Si at 3.07 Å, 8 Mg at 3.11–3.26 Å, 2 Bi at 3.13–3.21 Å
Mg ×4 at 0.0000 0.2531 0.9151; neighbours 12 Mg at 3.11–3.27 Å
Mg ×8 at 0.2548 0.2415 0.0839; neighbours 10 Mg at 3.11–3.35 Å, 1 Si at 3.11 Å, 1 Bi at 3.14 Å
Mg ×4 at 0.2560 0.5000 0.8324; neighbours 1 Si at 3.02 Å, 11 Mg at 3.11–3.24 Å
Mg ×4 at 0.2442 0.0000 0.8359; neighbours 11 Mg at 3.11–3.24 Å, 1 Bi at 3.19 Å
Si ×2 at 0.5000 0.5000 0.6754; neighbours 8 Mg at 3.02–3.11 Å, 2 Bi at 3.24 Å
Bi ×2 at 0.5000 0.0000 0.6674; neighbours 10 Mg at 3.13–3.21 Å, 2 Si at 3.24 Å
Volume 359.7 Å³ per formula unit, formation energy 0.40 eV per formula unit

Cd2Hg2HS2O10
Space group P2/c (No. 13), 34 atoms in the conventional cell
Cell: a = 7.405 Å, b = 6.216 Å, c = 11.497 Å, β = 119.01 °
Cd ×4 at 0.7662 0.5139 0.5834; neighbours 6 O at 2.20–2.58 Å
Hg ×2 at 0.5000 0.2797 0.7500; neighbours 2 O at 2.03 Å
Hg ×2 at 0.5000 0.0000 0.5000; neighbours 6 O at 2.04–2.76 Å
H ×2 at 0.0000 0.1901 0.7500
S ×4 at 0.8503 0.7642 0.8618; neighbours 4 O at 1.45–1.52 Å
O ×4 at 0.7441 0.7353 0.9415; neighbours 1 S at 1.48 Å, 1 Cd at 2.20 Å, 1 Hg at 2.76 Å
O ×4 at 0.9278 0.8024 0.5517; neighbours 1 S at 1.47 Å, 1 Cd at 2.28 Å
O ×4 at 0.7496 0.9330 0.7641; neighbours 1 S at 1.45 Å, 1 Hg at 2.71 Å
O ×4 at 0.8367 0.5515 0.7935; neighbours 1 S at 1.52 Å, 2 Cd at 2.22–2.58 Å
O ×4 at 0.4924 0.2982 0.9242; neighbours 2 Hg at 2.03 Å, 2 Cd at 2.29–2.30 Å
Volume 231.4 Å³ per formula unit, formation energy -18.97 eV per formula unit

Li3MnCPO7
Space group Pmn2_1 (No. 31), 26 atoms in the conventional cell
Cell: a = 6.493 Å, b = 8.434 Å, c = 4.883 Å
Li ×4 at 0.7811 0.2229 0.5171; neighbours 4 O at 1.99–2.20 Å
Li ×2 at 0.5000 0.5760 0.4841; neighbours 5 O at 1.98–2.42 Å
Mn ×2 at 0.0000 0.8377 0.5030; neighbours 6 O at 2.09–2.32 Å
P ×2 at 0.0000 0.0843 0.0235; neighbours 4 O at 1.54 Å
C ×2 at 0.0000 0.5260 0.4462; neighbours 3 O at 1.28 Å
O ×2 at 0.5000 0.6242 0.9052; neighbours 1 C at 1.28 Å, 3 Li at 1.99–2.10 Å
O ×2 at 0.5000 0.4160 0.1874; neighbours 1 C at 1.28 Å, 1 Li at 1.98 Å, 1 Mn at 2.32 Å
O ×2 at 0.0000 0.6187 0.2371; neighbours 1 C at 1.29 Å, 1 Li at 2.05 Å, 1 Mn at 2.26 Å
O ×2 at 0.0000 0.0752 0.3380; neighbours 1 P at 1.54 Å, 2 Li at 2.08 Å, 1 Mn at 2.16 Å
O ×2 at 0.5000 0.0887 0.4186; neighbours 1 P at 1.55 Å, 1 Mn at 2.12 Å, 2 Li at 2.20 Å
O ×4 at 0.3142 0.8213 0.4169; neighbours 1 P at 1.54 Å, 2 Li at 2.00–2.42 Å, 1 Mn at 2.09 Å
Volume 133.7 Å³ per formula unit, formation energy -30.20 eV per formula unit